## Crystal structures (calculated, from a machine-learned potential, ±5 kJ/mol per atom)

CoMn4S5
Space group R-3m (No. 166), 30 atoms in the conventional cell
Cell: a = 3.642 Å, c = 44.545 Å
Mn ×6 at 0.0000 0.0000 0.6018
Mn ×6 at 0.6667 0.3333 0.5339
Co ×3 at 0.3333 0.6667 0.6667
S ×6 at 0.3333 0.6667 0.3644
S ×6 at 0.6667 0.3333 0.4323
S ×3 at 0.0000 0.0000 0.5000
Volume 170.6 Å³ per formula unit, formation energy -925 kJ/mol
Same arrangement of atoms: K5BrCl4, CeU4N5, Tm5TeSe4, KNa4Cl5

---

Mn2CoSb
Space group F-43m (No. 216), 16 atoms in the conventional cell
Cell: a = 6.037 Å
Mn ×4 at 0.5000 0.0000 0.5000
Mn ×4 at 0.2500 0.7500 0.7500
Co ×4 at 0.0000 0.0000 0.5000
Sb ×4 at 0.7500 0.2500 0.2500
Volume 55.0 Å³ per formula unit, formation energy -15 kJ/mol
Same arrangement of atoms: ZrPtZn2, Li2ZnGa, Na2LiTa, Li2PtAl

---

MnCo2Sb
Space group Fm-3m (No. 225), 16 atoms in the conventional cell
Cell: a = 6.002 Å
Mn ×4 at 0.0000 0.5000 0.5000
Co ×8 at 0.2500 0.7500 0.7500
Sb ×4 at 0.5000 0.5000 0.5000
Volume 54.0 Å³ per formula unit, formation energy -75 kJ/mol
Same arrangement of atoms: LiTa2Re, Ti2ReCu, NaPtCd2, Ir2AlGa

---

Mn7CoSb4
Space group P-4m2 (No. 115), 12 atoms in the conventional cell
Cell: a = 4.049 Å, c = 13.047 Å
Mn ×2 at 0.0000 0.5000 0.3476
Mn ×2 at 0.0000 0.5000 0.8580
Mn ×1 at 0.0000 0.0000 0.5000
Mn ×1 at 0.5000 0.5000 0.0000
Mn ×1 at 0.5000 0.5000 0.5000
Co ×1 at 0.0000 0.0000 0.0000
Sb ×2 at 0.0000 0.5000 0.1344
Sb ×2 at 0.0000 0.5000 0.6429
Volume 213.8 Å³ per formula unit, formation energy -149 kJ/mol

---

CoMnSe2
Space group P-3m1 (No. 164), 4 atoms in the conventional cell
Cell: a = 3.731 Å, c = 5.779 Å
Mn ×1 at 0.0000 0.0000 0.0000
Co ×1 at 0.0000 0.0000 0.5000
Se ×2 at 0.3333 0.6667 0.2729
Volume 69.7 Å³ per formula unit, formation energy -218 kJ/mol
Same arrangement of atoms: CuYbSe2, NiFeS2, CrVSe2

---

CoMnSe
Space group F-43m (No. 216), 12 atoms in the conventional cell
Cell: a = 5.633 Å
Mn ×4 at 0.2500 0.2500 0.7500
Co ×4 at 0.0000 0.5000 0.5000
Se ×4 at 0.7500 0.7500 0.2500
Volume 44.7 Å³ per formula unit, formation energy -60 kJ/mol
Same arrangement of atoms: MnPtGa, LiAuSb, TiPtSn, LiIrRh